Crystal structures (computed, from a machine-learned potential, ±0.05 eV per atom)

C4H11NO10
Space group P-1 (No. 2), 52 atoms in the conventional cell
Cell: a = 6.205 Å, b = 7.176 Å, c = 10.487 Å, α = 95.00 °, β = 100.10 °, γ = 96.48 °
H ×2; neighbours 1 O at 0.98 Å
H ×2; neighbours 1 N at 1.03 Å
H ×2; neighbours 1 O at 0.97 Å
H ×2; neighbours 1 N at 1.02 Å
H ×2; neighbours 1 N at 1.02 Å
H ×2; neighbours 1 O at 0.98 Å
H ×2; neighbours 1 O at 1.04 Å
H ×2; neighbours 1 O at 1.05 Å
H ×2; neighbours 1 N at 1.02 Å
H ×2; neighbours 1 O at 0.97 Å
H ×2; neighbours 1 O at 1.02 Å
C ×2; neighbours 2 O at 1.22–1.30 Å, 1 C at 1.55 Å
C ×2; neighbours 2 O at 1.22–1.29 Å, 1 C at 1.54 Å
C ×2; neighbours 2 O at 1.25 Å, 1 C at 1.55 Å
C ×2; neighbours 2 O at 1.22–1.29 Å, 1 C at 1.54 Å
N ×2; neighbours 4 H at 1.02 Å
O ×2; neighbours 1 H at 1.02 Å, 1 C at 1.30 Å
O ×2; neighbours 1 H at 1.04 Å, 1 C at 1.29 Å
O ×2; neighbours 1 C at 1.22 Å
O ×2; neighbours 1 C at 1.22 Å
O ×2; neighbours 1 C at 1.25 Å
O ×2; neighbours 1 C at 1.22 Å
O ×2; neighbours 1 C at 1.25 Å
O ×2; neighbours 1 H at 1.05 Å, 1 C at 1.29 Å
O ×2; neighbours 2 H at 0.97 Å
O ×2; neighbours 2 H at 0.98 Å
Volume 227.0 Å³ per formula unit, formation energy -26.99 eV per formula unit

BaSrCeZrO6
Space group F-43m (No. 216), 40 atoms in the conventional cell
Cell: a = 8.556 Å
Ba ×4; neighbours 12 O at 3.03 Å
Sr ×4; neighbours 12 O at 3.03 Å
Ce ×4; neighbours 6 O at 2.20 Å
Zr ×4; neighbours 6 O at 2.08 Å
O ×24; neighbours 1 Zr at 2.08 Å, 1 Ce at 2.20 Å, 2 Ba at 3.03 Å, 2 Sr at 3.03 Å
Volume 156.6 Å³ per formula unit, formation energy -35.13 eV per formula unit

Li4Mn3SnO8
Space group C2/m (No. 12), 32 atoms in the conventional cell
Cell: a = 10.179 Å, b = 6.104 Å, c = 6.038 Å, β = 124.98 °
Li ×2; neighbours 6 O at 2.15–2.23 Å
Li ×2; neighbours 6 O at 2.07–2.15 Å
Li ×4; neighbours 6 O at 2.05–2.36 Å
Mn ×2; neighbours 6 O at 2.14–2.16 Å
Mn ×4; neighbours 6 O at 1.95–2.25 Å
Sn ×2; neighbours 6 O at 2.03–2.08 Å
O ×4; neighbours 3 Mn at 1.95–2.14 Å, 3 Li at 2.07–2.36 Å
O ×4; neighbours 1 Sn at 2.03 Å, 3 Li at 2.05–2.15 Å, 2 Mn at 2.25 Å
O ×8; neighbours 2 Mn at 1.96–2.16 Å, 1 Sn at 2.08 Å, 3 Li at 2.15–2.23 Å
Volume 153.7 Å³ per formula unit, formation energy -34.09 eV per formula unit

GdZnIn
Space group P6_3mc (No. 186), 6 atoms in the conventional cell
Cell: a = 4.627 Å, c = 7.302 Å
Gd ×2; neighbours 6 Zn at 3.05–3.44 Å, 6 In at 3.14–3.34 Å, 8 Gd at 3.65–4.63 Å
Zn ×2; neighbours 4 In at 2.72–3.12 Å, 6 Gd at 3.05–3.44 Å
In ×2; neighbours 4 Zn at 2.72–3.12 Å, 6 Gd at 3.14–3.34 Å
Volume 67.7 Å³ per formula unit, formation energy -1.73 eV per formula unit

Mn3HO6
Space group Cm (No. 8), 20 atoms in the conventional cell
Cell: a = 13.829 Å, b = 2.879 Å, c = 4.539 Å, β = 92.03 °
Mn ×2 at 0.5025 0.5000 0.0041; neighbours 6 O at 1.90–1.99 Å
Mn ×2 at 0.6560 0.0000 0.5298; neighbours 6 O at 1.84–2.02 Å
Mn ×2 at 0.8472 0.5000 0.4775; neighbours 6 O at 1.86–1.99 Å
H ×2 at 0.7651 0.0000 0.0562; neighbours 1 O at 0.98 Å
O ×2 at 0.9371 0.5000 0.1824; neighbours 3 Mn at 1.86–1.90 Å
O ×2 at 0.5675 0.0000 0.8228; neighbours 3 Mn at 1.84–1.90 Å
O ×2 at 0.9008 0.0000 0.6832; neighbours 3 Mn at 1.86–1.99 Å
O ×2 at 0.5997 0.5000 0.3263; neighbours 3 Mn at 1.87–1.95 Å
O ×2 at 0.7721 0.0000 0.2709; neighbours 1 H at 0.98 Å, 3 Mn at 1.99–2.02 Å
O ×2 at 0.7321 0.5000 0.7107; neighbours 3 Mn at 1.94 Å
Volume 90.3 Å³ per formula unit, formation energy -17.64 eV per formula unit

---

CsRbMg14O15
Space group Pmm2 (No. 25), 31 atoms in the conventional cell
Cell: a = 4.101 Å, b = 8.463 Å, c = 10.513 Å
Cs ×1 at 0.0000 0.5000 0.4369; neighbours 10 O at 2.65–3.80 Å
Rb ×1 at 0.0000 0.0000 0.8946; neighbours 10 O at 2.44–3.61 Å
Mg ×1 at 0.0000 0.5000 0.9882; neighbours 6 O at 2.00–2.05 Å
Mg ×1 at 0.0000 0.0000 0.4782; neighbours 5 O at 2.09–2.12 Å
Mg ×2 at 0.5000 0.7642 0.9987; neighbours 6 O at 2.03–2.33 Å
Mg ×2 at 0.5000 0.7392 0.5788; neighbours 5 O at 2.03–2.30 Å
Mg ×1 at 0.5000 0.0000 0.7002; neighbours 3 O at 1.92–2.00 Å
Mg ×1 at 0.5000 0.5000 0.7864; neighbours 6 O at 1.99–2.40 Å
Mg ×1 at 0.5000 0.0000 0.2210; neighbours 5 O at 1.99–2.19 Å
Mg ×1 at 0.5000 0.5000 0.1736; neighbours 5 O at 2.03–2.07 Å
Mg ×2 at 0.0000 0.7214 0.7731; neighbours 5 O at 1.89–2.26 Å
Mg ×2 at 0.0000 0.7564 0.1839; neighbours 5 O at 2.06–2.28 Å
O ×1 at 0.0000 0.5000 0.7943; neighbours 5 Mg at 1.89–2.05 Å, 1 Cs at 3.76 Å
O ×1 at 0.0000 0.0000 0.2762; neighbours 5 Mg at 2.12–2.28 Å
O ×1 at 0.0000 0.5000 0.1815; neighbours 5 Mg at 2.03–2.17 Å, 1 Cs at 2.69 Å
O ×2 at 0.5000 0.7838 0.7777; neighbours 6 Mg at 2.00–2.40 Å, 2 Rb at 3.01 Å
O ×2 at 0.5000 0.7421 0.2033; neighbours 5 Mg at 2.06–2.19 Å, 2 Cs at 3.80 Å
O ×1 at 0.5000 0.0000 0.0322; neighbours 3 Mg at 1.99–2.03 Å, 2 Rb at 2.51 Å
O ×1 at 0.5000 0.5000 0.9806; neighbours 6 Mg at 2.03–2.24 Å
O ×1 at 0.5000 0.0000 0.5178; neighbours 5 Mg at 1.92–2.30 Å
O ×1 at 0.5000 0.5000 0.5971; neighbours 3 Mg at 1.99–2.03 Å, 2 Cs at 2.65 Å
O ×2 at 0.0000 0.7359 0.9875; neighbours 5 Mg at 2.00–2.26 Å, 1 Rb at 2.44 Å
O ×2 at 0.0000 0.7968 0.5927; neighbours 4 Mg at 2.00–2.11 Å, 1 Cs at 3.00 Å, 1 Rb at 3.61 Å
Volume 364.9 Å³ per formula unit, formation energy -80.26 eV per formula unit

---

GdSClO4
Space group P2_1/c (No. 14), 28 atoms in the conventional cell
Cell: a = 9.385 Å, b = 6.540 Å, c = 6.761 Å, β = 104.83 °
Gd ×4 at 0.7647 0.9026 0.3258; neighbours 6 O at 2.29–2.73 Å, 3 Cl at 2.76–2.95 Å
S ×4 at 0.3568 0.9409 0.2094; neighbours 4 O at 1.45–1.50 Å
Cl ×4 at 0.9713 0.8628 0.6955; neighbours 3 Gd at 2.76–2.95 Å
O ×4 at 0.7217 0.5718 0.4676; neighbours 1 S at 1.50 Å, 2 Gd at 2.36–2.44 Å
O ×4 at 0.3458 0.0602 0.3893; neighbours 1 S at 1.47 Å, 2 Gd at 2.42–2.73 Å
O ×4 at 0.2809 0.7538 0.6990; neighbours 1 S at 1.45 Å, 1 Gd at 2.29 Å
O ×4 at 0.5082 0.5883 0.7023; neighbours 1 S at 1.45 Å, 1 Gd at 2.34 Å
Volume 100.3 Å³ per formula unit, formation energy -17.24 eV per formula unit

---

Fe4O5F3
Space group P-1 (No. 2), 24 atoms in the conventional cell
Cell: a = 5.473 Å, b = 5.490 Å, c = 9.173 Å, α = 88.80 °, β = 88.62 °, γ = 65.58 °
Fe ×2 at 0.9684 0.9679 0.7449; neighbours 3 O at 1.87 Å, 3 F at 2.02–2.10 Å
Fe ×1 at 0.0000 0.5000 0.5000; neighbours 4 O at 1.91 Å, 2 F at 2.03 Å
Fe ×1 at 0.5000 0.0000 0.5000; neighbours 4 O at 1.92 Å, 2 F at 2.03 Å
Fe ×1 at 0.0000 0.5000 0.0000; neighbours 4 O at 1.85 Å, 2 F at 2.11 Å
Fe ×1 at 0.5000 0.0000 0.0000; neighbours 4 O at 1.94–2.01 Å, 2 F at 2.04 Å
Fe ×2 at 0.5138 0.5098 0.2714; neighbours 4 O at 1.89–2.04 Å, 2 F at 2.06–2.10 Å
O ×2 at 0.1481 0.1704 0.0926; neighbours 3 Fe at 1.85–1.94 Å
O ×2 at 0.3289 0.3604 0.9023; neighbours 3 Fe at 1.85–2.04 Å
O ×2 at 0.3448 0.3450 0.4044; neighbours 3 Fe at 1.92–1.94 Å
O ×2 at 0.1449 0.6499 0.6427; neighbours 3 Fe at 1.87–1.91 Å
O ×2 at 0.6430 0.1434 0.6477; neighbours 3 Fe at 1.88–1.92 Å
F ×2 at 0.1441 0.1460 0.6101; neighbours 3 Fe at 2.02 Å
F ×2 at 0.6581 0.1515 0.1549; neighbours 3 Fe at 2.04–2.10 Å
F ×2 at 0.1629 0.6656 0.1552; neighbours 3 Fe at 2.06–2.11 Å
Volume 125.4 Å³ per formula unit, formation energy -22.37 eV per formula unit

---

NdTl2InTe4
Space group I-42m (No. 121), 16 atoms in the conventional cell
Cell: a = 8.186 Å, c = 7.590 Å
Nd ×2 at 0.5000 0.5000 0.0000; neighbours 8 Te at 3.07–3.93 Å, 2 In at 3.80 Å, 4 Tl at 4.09 Å
Tl ×4 at 0.5000 0.0000 0.5000; neighbours 4 Te at 3.42 Å, 2 Nd at 4.09 Å
In ×2 at 0.5000 0.5000 0.5000; neighbours 4 Te at 2.81 Å, 2 Nd at 3.80 Å
Te ×8 at 0.6938 0.3062 0.2769; neighbours 1 In at 2.81 Å, 2 Nd at 3.07–3.93 Å, 2 Tl at 3.42 Å
Volume 254.3 Å³ per formula unit, formation energy -5.79 eV per formula unit
Same arrangement of atoms: PrTl2InTe4

---

Cu2MnSnS4
Space group I-42m (No. 121), 16 atoms in the conventional cell
Cell: a = 5.503 Å, c = 10.746 Å
Mn ×2 at 0.5000 0.5000 0.0000; neighbours 4 S at 2.43 Å
Cu ×4 at 0.0000 0.5000 0.2500; neighbours 4 S at 2.31 Å
Sn ×2 at 0.0000 0.0000 0.0000; neighbours 4 S at 2.40 Å
S ×8 at 0.7521 0.7521 0.1335; neighbours 2 Cu at 2.31 Å, 1 Sn at 2.40 Å, 1 Mn at 2.43 Å
Volume 162.7 Å³ per formula unit, formation energy -5.23 eV per formula unit
Same arrangement of atoms: Cu2InFeSe4, Cu2CdSnTe4, CoCu2SiS4, CoCu2GeS4